Crystal structures (computed, ±3 kJ/mol per atom)

### RbK2AuBr6
Space group Fm-3m (No. 225), 40 atoms in the conventional cell
Cell: a = 11.394 Å
K ×8 at 0.7500 0.2500 0.2500; neighbours 12 Br at 4.04 Å
Rb ×4 at 0.0000 0.5000 0.0000; neighbours 6 Br at 3.11 Å
Au ×4 at 0.0000 0.5000 0.5000; neighbours 6 Br at 2.59 Å
Br ×24 at 0.7271 0.5000 0.0000; neighbours 1 Au at 2.59 Å, 1 Rb at 3.11 Å, 4 K at 4.04 Å
Volume 369.8 Å³ per formula unit, formation energy −977 kJ/mol

---

### CaHf8N8O4
Space group P1 (No. 1), 21 atoms in the conventional cell
Cell: a = 5.423 Å, b = 5.555 Å, c = 10.245 Å, α = 92.06 °, β = 90.47 °, γ = 118.93 °
Ca ×1 at 0.8801 0.7659 0.1387; neighbours 2 O at 2.31–2.39 Å, 4 N at 2.40–3.20 Å
Hf ×1 at 0.5293 0.0796 0.2966; neighbours 4 N at 2.06–2.50 Å, 2 O at 2.18–2.50 Å
Hf ×1 at 0.8638 0.7508 0.7741; neighbours 4 N at 2.02–2.19 Å, 2 O at 2.23–2.40 Å
Hf ×1 at 0.1831 0.4167 0.9695; neighbours 2 O at 2.12–2.25 Å, 4 N at 2.15–2.28 Å
Hf ×1 at 0.1602 0.3732 0.5595; neighbours 4 N at 2.02–2.30 Å, 1 O at 2.16 Å
Hf ×1 at 0.8115 0.7577 0.4629; neighbours 2 O at 2.06–2.25 Å, 4 N at 2.11–2.53 Å
Hf ×1 at 0.2316 0.4535 0.2688; neighbours 4 N at 2.08–2.22 Å, 2 O at 2.21–2.28 Å
Hf ×1 at 0.5084 0.0666 0.0018; neighbours 4 N at 2.00–2.16 Å, 2 O at 2.15–2.35 Å
Hf ×1 at 0.5247 0.0932 0.7078; neighbours 4 N at 2.03–2.55 Å, 2 O at 2.06–2.31 Å
N ×1 at 0.4657 0.3731 0.4046; neighbours 4 Hf at 2.08–2.30 Å
N ×1 at 0.4340 0.7624 0.1214; neighbours 4 Hf at 2.00–2.34 Å, 2 Ca at 2.41–3.02 Å
N ×1 at 0.1278 0.0257 0.6320; neighbours 4 Hf at 2.02–2.34 Å
N ×1 at 0.8967 0.1646 0.3952; neighbours 4 Hf at 2.06–2.22 Å
N ×1 at 0.8217 0.0884 0.8675; neighbours 4 Hf at 2.15–2.30 Å
N ×1 at 0.2914 0.2066 0.1234; neighbours 4 Hf at 2.09–2.50 Å, 2 Ca at 2.40–3.20 Å
N ×1 at 0.8267 0.4391 0.6293; neighbours 4 Hf at 2.03–2.53 Å
N ×1 at 0.1950 0.7673 0.8739; neighbours 4 Hf at 2.02–2.55 Å
O ×1 at 0.8659 0.3436 0.1243; neighbours 4 Hf at 2.15–2.50 Å, 1 Ca at 2.31 Å
O ×1 at 0.1065 0.7584 0.3380; neighbours 3 Hf at 2.06–2.21 Å, 1 Ca at 2.39 Å
O ×1 at 0.5064 0.3950 0.8637; neighbours 4 Hf at 2.12–2.35 Å
O ×1 at 0.5268 0.7535 0.6222; neighbours 4 Hf at 2.06–2.40 Å
Volume 269.8 Å³ per formula unit, formation energy −4390 kJ/mol

---

### Na15Ca7Ta5P18O72
Space group P1 (No. 1), 117 atoms in the conventional cell
Cell: a = 8.704 Å, b = 8.822 Å, c = 22.677 Å, α = 88.88 °, β = 87.64 °, γ = 61.13 °
Na: neighbours 6 to 10 O at 2.18–3.00 Å
Ca: neighbours 6 to 7 O at 2.15–2.79 Å
Ta: neighbours 6 O at 1.91–2.07 Å
P: neighbours 4 O at 1.47–1.63 Å
O: neighbours 1 P at 1.47–1.63 Å, 0 to 2 Ca at 2.15–2.79 Å, 0 to 3 Na at 2.18–3.00 Å, 0 to 1 Ta at 1.91–2.07 Å
Volume 1523.5 Å³ per formula unit, formation energy −31503 kJ/mol

---

### Na2Ga3TaP4S2O24
Space group P1 (No. 1), 108 atoms in the conventional cell
Cell: a = 8.374 Å, b = 8.374 Å, c = 21.810 Å, α = 89.82 °, β = 89.83 °, γ = 60.02 °
Na: neighbours 6 O at 2.25–2.65 Å
Ta: neighbours 6 O at 1.90–2.03 Å
Ga: neighbours 6 O at 1.84–2.17 Å
P: neighbours 4 O at 1.50–1.58 Å
S: neighbours 4 O at 1.45–1.52 Å
O: neighbours 0 to 1 S at 1.45–1.52 Å, 0 to 1 Ga at 1.84–2.17 Å, 0 to 1 P at 1.50–1.58 Å, 0 to 1 Ta at 1.90–2.03 Å, 0 to 1 Na at 2.25–2.65 Å
Volume 441.5 Å³ per formula unit, formation energy −8141 kJ/mol

---

### SrRu2O6
Space group Imm2 (No. 44), 18 atoms in the conventional cell
Cell: a = 5.379 Å, b = 7.596 Å, c = 5.398 Å
Sr ×2 at 0.5000 0.0000 0.5005; neighbours 12 O at 2.48–2.92 Å
Ru ×4 at 0.0000 0.2498 0.5020; neighbours 6 O at 1.91 Å
O ×8 at 0.7513 0.2268 0.2509; neighbours 2 Ru at 1.91 Å, 2 Sr at 2.57–2.81 Å
O ×2 at 0.0000 0.0000 0.5520; neighbours 2 Ru at 1.92 Å, 2 Sr at 2.70 Å
O ×2 at 0.5000 0.0000 0.9593; neighbours 2 Ru at 1.91 Å, 2 Sr at 2.48–2.92 Å
Volume 110.3 Å³ per formula unit, formation energy −1169 kJ/mol

---

### Na5Y4Si4O16F
Space group I-4 (No. 82), 60 atoms in the conventional cell
Cell: a = 11.513 Å, c = 5.380 Å
Na ×8 at 0.4109 0.8950 0.4897; neighbours 7 O at 2.32–2.85 Å
Na ×2 at 0.0000 0.0000 0.5000; neighbours 8 O at 2.53–2.79 Å, 2 F at 2.69 Å
Y ×8 at 0.3846 0.3177 0.4753; neighbours 7 O at 2.25–2.49 Å, 1 F at 2.49 Å
Si ×8 at 0.6037 0.2531 0.9887; neighbours 4 O at 1.62–1.63 Å
O ×8 at 0.3872 0.1095 0.4819; neighbours 1 Si at 1.62 Å, 4 Na at 2.32–2.85 Å, 1 Y at 2.40 Å
O ×8 at 0.7928 0.9664 0.7591; neighbours 1 Si at 1.62 Å, 2 Y at 2.25–2.32 Å, 2 Na at 2.63–2.79 Å
O ×8 at 0.8150 0.9511 0.2679; neighbours 1 Si at 1.62 Å, 2 Y at 2.30–2.34 Å, 2 Na at 2.53–2.82 Å
O ×8 at 0.7036 0.7363 0.0684; neighbours 1 Si at 1.63 Å, 1 Na at 2.33 Å, 2 Y at 2.34–2.49 Å
F ×2 at 0.0000 0.0000 0.0000; neighbours 4 Y at 2.49 Å, 2 Na at 2.69 Å
Volume 356.5 Å³ per formula unit, formation energy −9618 kJ/mol